## Relaxed crystal structure (computed, ±0.7 kcal/mol per atom)

NaMg14CeO16
Space group P4/mmm (No. 123), 32 atoms in the conventional cell
Cell: a = 8.599 Å, c = 4.334 Å
Na ×1; neighbours 6 O at 2.17–2.25 Å
Ce ×1; neighbours 6 O at 2.17–2.29 Å
Mg ×2; neighbours 6 O at 2.01–2.17 Å
Mg ×4; neighbours 6 O at 1.98–2.32 Å
Mg ×4; neighbours 6 O at 2.09–2.21 Å
Mg ×4; neighbours 6 O at 2.05–2.26 Å
O ×4; neighbours 5 Mg at 2.01–2.26 Å, 1 Ce at 2.29 Å
O ×4; neighbours 5 Mg at 2.05–2.17 Å, 1 Na at 2.25 Å
O ×4; neighbours 6 Mg at 2.14–2.17 Å
O ×1; neighbours 2 Ce at 2.17 Å, 4 Mg at 2.32 Å
O ×2; neighbours 6 Mg at 1.98–2.21 Å
O ×1; neighbours 4 Mg at 2.09 Å, 2 Na at 2.17 Å
Volume 320.5 Å³ per formula unit, formation energy −2203 kcal/mol
Same arrangement of atoms: SrMg14VO16, Mg14CuNbO16, Mg14CoVO16, Mg14TiVO16